# Crystal structures of LiCoCrO4 (calculated, from a machine-learned potential, ±7 meV/atom)

A) Imma, 64.6 Å³ per formula unit, energy above the lowest 5 meV/atom
   Li: 4 O at 1.90–1.92 Å
   Cr: 6 O at 1.91 Å
   Co: 6 O at 1.91 Å
   O: 1 Li at 1.90 Å, 1 Co at 1.91 Å, 2 Cr at 1.92 Å
   O: 1 Cr at 1.91 Å, 2 Co at 1.91 Å, 1 Li at 1.92 Å

B) Cc, 64.2 Å³ per formula unit, energy above the lowest 0 meV/atom
   Li: 4 O at 1.88–1.93 Å
   Cr: 6 O at 1.86–1.96 Å
   Co: 6 O at 1.90–1.93 Å
   O: 2 Cr at 1.86–1.96 Å, 1 Li at 1.88 Å, 1 Co at 1.93 Å
   O: 1 Li at 1.88 Å, 1 Co at 1.90 Å, 2 Cr at 1.94 Å
   O: 2 Co at 1.90 Å, 1 Li at 1.92 Å, 1 Cr at 1.94 Å
   O: 1 Cr at 1.86 Å, 2 Co at 1.91–1.93 Å, 1 Li at 1.93 Å

* * *

# Relaxed crystal structure (±3 kJ/mol per atom)

CuCr2S4
Space group Pnma (No. 62), 28 atoms in the conventional cell
Cell: a = 11.908 Å, b = 6.872 Å, c = 5.646 Å
Cr ×4 at 0.0000 0.0000 0.5000
Cr ×4 at 0.7592 0.7500 0.0083
Cu ×4 at 0.9077 0.2500 0.9060
S ×8 at 0.8294 0.9914 0.7289
S ×4 at 0.9190 0.7500 0.2566
S ×4 at 0.9107 0.2500 0.2932
Volume 115.5 Å³ per formula unit, formation energy -462 kJ/mol

* * *

# Crystal structures of CuCrS2 (±3 kJ/mol)

a) R-3m, 60.4 Å³ per formula unit, relative energy 37.8 kJ/mol
   Cr: 6 S at 2.42 Å
   Cu: 6 S at 2.53 Å
   S: 3 Cr at 2.42 Å, 3 Cu at 2.53 Å

b) R3m, 62.1 Å³ per formula unit, relative energy 75.2 kJ/mol
   Cr: 6 S at 2.36–2.47 Å
   Cu: 4 S at 2.19–2.36 Å
   S: 3 Cu at 2.36 Å, 3 Cr at 2.47 Å
   S: 1 Cu at 2.19 Å, 3 Cr at 2.36 Å

c) R3m, 64.7 Å³ per formula unit, relative energy 0.0 kJ/mol
   Cr: 6 S at 2.37–2.46 Å
   Cu: 4 S at 2.20–2.39 Å
   S: 3 Cu at 2.39 Å, 3 Cr at 2.46 Å
   S: 1 Cu at 2.20 Å, 3 Cr at 2.37 Å

* * *

# Relaxed crystal structure (±0.7 kcal/mol per atom)

### Cu2CrFe3P6O24
Space group P1 (No. 1), 36 atoms in the conventional cell
Cell: a = 8.237 Å, b = 8.248 Å, c = 8.474 Å, α = 92.07 °, β = 118.25 °, γ = 118.37 °
Cr ×1 at 0.2928 0.8599 0.1517; neighbours 6 O at 1.79–2.02 Å
Fe ×1 at 0.7108 0.1427 0.8514; neighbours 6 O at 1.88–2.10 Å
Fe ×1 at 0.2914 0.3604 0.6504; neighbours 6 O at 1.91–2.17 Å
Fe ×1 at 0.7110 0.6380 0.3526; neighbours 6 O at 1.89–2.09 Å
Cu ×1 at 0.0003 0.0003 0.0014; neighbours 6 O at 2.02–2.33 Å
Cu ×1 at 0.9995 0.5040 0.5004; neighbours 6 O at 2.00–2.29 Å
P ×1 at 0.7909 0.0528 0.5331; neighbours 4 O at 1.49–1.58 Å
P ×1 at 0.2085 0.4556 0.2527; neighbours 4 O at 1.49–1.57 Å
P ×1 at 0.5175 0.7521 0.9646; neighbours 4 O at 1.49–1.58 Å
P ×1 at 0.4791 0.2419 0.0345; neighbours 4 O at 1.50–1.58 Å
P ×1 at 0.8012 0.5482 0.7558; neighbours 4 O at 1.50–1.57 Å
P ×1 at 0.2131 0.9464 0.4646; neighbours 4 O at 1.50–1.56 Å
O ×1 at 0.1926 0.1134 0.5033; neighbours 1 P at 1.51 Å, 1 Fe at 1.91 Å
O ×1 at 0.3473 0.2984 0.8805; neighbours 1 P at 1.51 Å, 1 Fe at 1.93 Å
O ×1 at 0.8225 0.0615 0.7248; neighbours 1 P at 1.51 Å, 1 Fe at 1.98 Å, 1 Cu at 2.33 Å
O ×1 at 0.5808 0.5152 0.6976; neighbours 1 P at 1.51 Å, 1 Fe at 1.91 Å
O ×1 at 0.5565 0.0091 0.3754; neighbours 1 P at 1.58 Å, 1 Cr at 1.79 Å
O ×1 at 0.9569 0.2529 0.5417; neighbours 1 P at 1.53 Å, 1 Cu at 2.00 Å, 1 Fe at 2.11 Å
O ×1 at 0.0341 0.2601 0.0879; neighbours 1 P at 1.53 Å, 1 Cu at 2.08 Å, 1 Fe at 2.10 Å
O ×1 at 0.1681 0.4567 0.4112; neighbours 1 P at 1.53 Å, 1 Cu at 2.03 Å, 1 Fe at 2.17 Å
O ×1 at 0.5798 0.1601 0.9775; neighbours 1 P at 1.50 Å, 1 Fe at 1.88 Å
O ×1 at 0.3245 0.5963 0.7713; neighbours 1 P at 1.52 Å, 1 Fe at 2.00 Å, 1 Cu at 2.27 Å
O ×1 at 0.3040 0.0804 0.0665; neighbours 1 P at 1.58 Å, 1 Cr at 1.96 Å, 1 Cu at 2.02 Å
O ×1 at 0.8297 0.3931 0.8272; neighbours 1 P at 1.50 Å, 1 Fe at 1.89 Å
O ×1 at 0.1943 0.6252 0.1820; neighbours 1 P at 1.57 Å, 1 Cr at 1.79 Å
O ×1 at 0.6994 0.9151 0.9478; neighbours 1 P at 1.54 Å, 1 Cu at 2.03 Å, 1 Fe at 2.05 Å
O ×1 at 0.6651 0.4013 0.2276; neighbours 1 P at 1.52 Å, 1 Fe at 1.96 Å, 1 Cu at 2.29 Å
O ×1 at 0.4036 0.8283 0.0225; neighbours 1 P at 1.58 Å, 1 Cr at 1.80 Å
O ×1 at 0.8350 0.5580 0.5915; neighbours 1 P at 1.54 Å, 1 Cu at 2.04 Å, 1 Fe at 2.09 Å
O ×1 at 0.9836 0.7502 0.9210; neighbours 1 P at 1.57 Å, 1 Cr at 2.02 Å, 1 Cu at 2.07 Å
O ×1 at 0.0315 0.7469 0.4445; neighbours 1 P at 1.54 Å, 1 Cu at 2.00 Å, 1 Fe at 2.03 Å
O ×1 at 0.4325 0.9810 0.6104; neighbours 1 P at 1.50 Å, 1 Fe at 1.92 Å
O ×1 at 0.4336 0.4973 0.3254; neighbours 1 P at 1.49 Å, 1 Fe at 1.89 Å
O ×1 at 0.1733 0.9237 0.2633; neighbours 1 P at 1.56 Å, 1 Cr at 1.86 Å, 1 Cu at 2.31 Å
O ×1 at 0.6263 0.6802 0.1128; neighbours 1 P at 1.49 Å, 1 Fe at 1.92 Å
O ×1 at 0.8094 0.8933 0.4730; neighbours 1 P at 1.49 Å, 1 Fe at 1.89 Å
Volume 420.1 Å³ per formula unit, formation energy -1697 kcal/mol

* * *

# Relaxed crystal structures (±0.05 eV/atom)

### Cu3Cr2O12F12
Space group P-1 (No. 2), 29 atoms in the conventional cell
Cell: a = 7.134 Å, b = 7.348 Å, c = 7.716 Å, α = 79.66 °, β = 89.97 °, γ = 64.42 °
Cr ×1; neighbours 6 F at 1.91–1.94 Å
Cr ×1; neighbours 6 F at 1.77–1.97 Å
Cu ×1; neighbours 2 F at 1.85 Å, 2 O at 1.98 Å
Cu ×1; neighbours 4 F at 1.91–1.96 Å
Cu ×1; neighbours 2 F at 1.87 Å, 2 O at 2.01 Å
O ×2; neighbours 1 O at 1.21 Å, 1 Cu at 1.98 Å
O ×2; neighbours 1 O at 1.21 Å
O ×2; neighbours 1 O at 1.20 Å
O ×2; neighbours 1 O at 1.20 Å
O ×2; neighbours 1 O at 1.19 Å, 1 Cu at 2.01 Å
O ×2; neighbours 1 O at 1.19 Å
F ×2; neighbours 1 Cu at 1.85 Å, 1 Cr at 1.92 Å
F ×2; neighbours 1 Cr at 1.91 Å, 1 Cu at 1.96 Å
F ×2; neighbours 1 Cu at 1.87 Å, 1 Cr at 1.94 Å
F ×2; neighbours 1 Cr at 1.79 Å
F ×2; neighbours 1 Cr at 1.77 Å
F ×2; neighbours 1 Cu at 1.91 Å, 1 Cr at 1.97 Å
Volume 357.6 Å³ per formula unit, formation energy -1.200 eV/atom

### LiVPO4F
Space group P2_1/c (No. 14), 64 atoms in the conventional cell
Cell: a = 6.277 Å, b = 10.497 Å, c = 14.132 Å, β = 116.04 °
Li ×2; neighbours 2 F at 2.04 Å, 2 O at 2.18 Å
Li ×2; neighbours 2 F at 1.95 Å, 2 O at 2.28 Å
Li ×4; neighbours 4 O at 1.93–2.10 Å
V ×4; neighbours 4 O at 1.92–2.02 Å, 2 F at 2.01–2.03 Å
V ×2; neighbours 4 O at 1.95–2.01 Å, 2 F at 2.00 Å
V ×2; neighbours 4 O at 1.95–2.02 Å, 2 F at 2.00 Å
P ×4; neighbours 4 O at 1.52–1.56 Å
P ×4; neighbours 4 O at 1.50–1.56 Å
O ×4; neighbours 1 P at 1.56 Å, 1 V at 1.93 Å, 1 Li at 1.95 Å
O ×4; neighbours 1 P at 1.54 Å, 1 Li at 1.93 Å, 1 V at 2.02 Å
O ×4; neighbours 1 P at 1.53 Å, 1 V at 1.95 Å
O ×4; neighbours 1 P at 1.52 Å, 1 V at 1.95 Å
O ×4; neighbours 1 P at 1.51 Å, 1 V at 1.92 Å
O ×4; neighbours 1 P at 1.50 Å, 1 V at 1.92 Å
O ×4; neighbours 1 P at 1.56 Å, 1 V at 2.02 Å, 2 Li at 2.10–2.18 Å
O ×4; neighbours 1 P at 1.56 Å, 1 V at 2.01 Å, 2 Li at 2.05–2.28 Å
F ×4; neighbours 2 V at 2.00 Å, 1 Li at 2.04 Å
F ×4; neighbours 1 Li at 1.95 Å, 2 V at 2.00–2.03 Å
Volume 104.6 Å³ per formula unit, formation energy -2.706 eV/atom

### Au3B
Space group Fm-3m (No. 225), 16 atoms in the conventional cell
Cell: a = 6.240 Å
B ×4; neighbours 8 Au at 2.70 Å
Au ×8; neighbours 10 Au at 2.70–3.12 Å, 4 B at 2.70 Å
Au ×4; neighbours 8 Au at 2.70 Å
Volume 60.7 Å³ per formula unit, formation energy 0.915 eV/atom
Same arrangement of atoms: Mg3Zn, Rb3Mn, Rb3Cd, K3Tl